CaO with oxides of group 13 (calculated, machine-learned potential, ±3 kcal/mol)

| element | reaction | energy per formula unit of product (kcal/mol) |
| --- | --- | --- |
| B | B2O3 + 2 CaO ⟶ Ca2B2O5 | -47 |
| Al | Al2O3 + 2 CaO ⟶ Ca2Al2O5 | -7 |
| Ga | Ga2O3 + 2 CaO ⟶ Ca2Ga2O5 | -8 |
| In | In2O3 + 2 CaO ⟶ Ca2In2O5 | 10 |
| Tl | Tl2O3 + 2 CaO ⟶ Tl2Ca2O5 | -6 |


CaO with oxides of group 13 (±4 kcal/mol)

element  reaction                   reaction energy per formula unit formed (kcal/mol)  change in volume (%)
B        B2O3 + 3 CaO -> Ca3B2O6    -60                                                 5.3
Al       Al2O3 + 3 CaO -> Ca3Al2O6  -3                                                  18.0
In       In2O3 + 3 CaO -> Ca3In2O6  4                                                   -1.8
Tl       Tl2O3 + 3 CaO -> Tl2Ca3O6  -7                                                  -1.2